## Crystal structures (calculated, ±0.05 eV/atom)

Co3AlSe2ClO8
Space group P-1 (No. 2), 30 atoms in the conventional cell
Cell: a = 5.747 Å, b = 7.689 Å, c = 9.647 Å, α = 85.07 °, β = 79.76 °, γ = 88.89 °
Al ×2 at 0.3053 0.8544 0.7646; neighbours 5 O at 1.80–2.05 Å
Co ×1 at 0.5000 0.0000 0.0000; neighbours 4 O at 1.88–2.14 Å, 2 Cl at 2.58 Å
Co ×1 at 0.5000 0.0000 0.5000; neighbours 4 O at 1.84–1.93 Å
Co ×1 at 0.0000 0.0000 0.0000; neighbours 4 O at 1.92–2.17 Å, 2 Cl at 2.60 Å
Co ×2 at 0.7908 0.7566 0.2404; neighbours 4 O at 1.92–2.23 Å, 1 Cl at 2.38 Å
Co ×1 at 0.0000 0.0000 0.5000; neighbours 4 O at 1.95–2.05 Å
Se ×2 at 0.7887 0.6328 0.9056; neighbours 3 O at 1.66–1.74 Å
Se ×2 at 0.7181 0.6170 0.5699; neighbours 3 O at 1.67–1.77 Å
Cl ×2 at 0.2035 0.8140 0.1824; neighbours 3 Co at 2.38–2.60 Å
O ×2 at 0.2932 0.0373 0.8702; neighbours 1 Al at 1.80 Å, 3 Co at 1.88–1.94 Å
O ×2 at 0.2447 0.4025 0.9201; neighbours 1 Se at 1.66 Å, 1 Co at 2.09 Å
O ×2 at 0.6963 0.5923 0.4018; neighbours 1 Se at 1.68 Å, 1 Co at 1.92 Å
O ×2 at 0.5600 0.7749 0.8814; neighbours 1 Se at 1.73 Å, 1 Al at 2.05 Å, 1 Co at 2.14 Å
O ×2 at 0.5072 0.2241 0.3925; neighbours 1 Se at 1.77 Å, 1 Al at 1.84 Å, 1 Co at 1.93 Å
O ×2 at 0.0442 0.2601 0.4363; neighbours 1 Se at 1.67 Å, 1 Co at 2.05 Å
O ×2 at 0.0254 0.7780 0.8731; neighbours 1 Se at 1.74 Å, 1 Al at 1.83 Å, 1 Co at 2.17 Å
O ×2 at 0.2247 0.0175 0.6280; neighbours 3 Co at 1.84–2.23 Å, 1 Al at 1.85 Å
Volume 209.0 Å³ per formula unit, formation energy -1.366 eV/atom

Sr2Cu2MnAlO7
Space group Ima2 (No. 46), 52 atoms in the conventional cell
Cell: a = 22.796 Å, b = 5.264 Å, c = 5.273 Å
Sr ×8 at 0.1475 0.5083 0.5158; neighbours 9 O at 2.45–3.25 Å
Mn ×4 at 0.2500 0.0676 0.4767; neighbours 4 O at 1.87–1.98 Å
Al ×4 at 0.0000 0.0000 0.0238; neighbours 4 O at 1.81 Å
Cu ×8 at 0.0604 0.4990 0.0222; neighbours 4 O at 1.94 Å
O ×4 at 0.2500 0.4157 0.6180; neighbours 2 Mn at 1.89–1.98 Å, 2 Sr at 2.45 Å
O ×8 at 0.0544 0.6786 0.7009; neighbours 1 Al at 1.82 Å, 2 Cu at 1.94 Å, 2 Sr at 2.50–3.16 Å
O ×8 at 0.0538 0.3219 0.3442; neighbours 1 Al at 1.81 Å, 2 Cu at 1.94 Å, 2 Sr at 2.52–3.25 Å
O ×8 at 0.1705 0.9973 0.5232; neighbours 1 Mn at 1.87 Å, 4 Sr at 2.63–2.74 Å
Volume 158.2 Å³ per formula unit, formation energy -2.230 eV/atom

MgCo2P2O8
Space group C2/c (No. 15), 104 atoms in the conventional cell
Cell: a = 15.671 Å, b = 4.846 Å, c = 16.614 Å, β = 116.23 °
Mg ×8 at 0.2363 0.9166 0.1613; neighbours 5 O at 2.06–2.14 Å
Co ×8 at 0.3731 0.9335 0.0384; neighbours 5 O at 1.98–2.13 Å
Co ×4 at 0.0000 0.0000 0.0000; neighbours 6 O at 1.99–2.29 Å
Co ×4 at 0.5000 0.2135 0.7500; neighbours 4 O at 1.93–1.97 Å
P ×8 at 0.0981 0.4699 0.1333; neighbours 4 O at 1.53–1.54 Å
P ×8 at 0.6601 0.4453 0.3827; neighbours 4 O at 1.52–1.54 Å
O ×8 at 0.8832 0.8226 0.8910; neighbours 1 P at 1.54 Å, 1 Mg at 2.10 Å, 1 Co at 2.11 Å
O ×8 at 0.2459 0.6086 0.0742; neighbours 1 P at 1.54 Å, 1 Co at 1.98 Å, 1 Mg at 2.13 Å
O ×8 at 0.6034 0.5033 0.4365; neighbours 1 P at 1.54 Å, 2 Co at 2.13–2.29 Å
O ×8 at 0.9256 0.3422 0.9489; neighbours 1 P at 1.54 Å, 2 Co at 1.99–2.04 Å
O ×8 at 0.6115 0.5578 0.2874; neighbours 1 P at 1.52 Å, 1 Co at 1.93 Å
O ×8 at 0.6799 0.8669 0.8853; neighbours 1 P at 1.54 Å, 1 Co at 2.04 Å, 1 Mg at 2.08 Å
O ×8 at 0.4915 0.0232 0.8508; neighbours 1 P at 1.54 Å, 2 Co at 1.97–2.12 Å
O ×8 at 0.6863 0.9178 0.7128; neighbours 1 P at 1.53 Å, 2 Mg at 2.06–2.14 Å
Volume 141.5 Å³ per formula unit, formation energy -2.347 eV/atom

Rb3H6TeCl3O6
Space group R-3c (No. 167), 114 atoms in the conventional cell
Cell: a = 14.460 Å, c = 10.425 Å
Rb ×18 at 0.5459 0.0000 0.7500; neighbours 4 O at 2.97–3.51 Å, 5 Cl at 3.16–3.83 Å
Te ×6 at 0.3333 0.6667 0.6667; neighbours 6 O at 1.91 Å
H ×36 at 0.4190 0.8134 0.5132; neighbours 1 O at 0.98 Å
Cl ×18 at 0.0975 0.6667 0.4167; neighbours 5 Rb at 3.16–3.83 Å
O ×36 at 0.3545 0.7863 0.5660; neighbours 1 H at 0.98 Å, 1 Te at 1.91 Å, 2 Rb at 2.97–3.51 Å
Volume 314.6 Å³ per formula unit, formation energy -1.460 eV/atom

Sr4Nb2O9
Space group P-1 (No. 2), 30 atoms in the conventional cell
Cell: a = 5.755 Å, b = 5.772 Å, c = 14.825 Å, α = 90.00 °, β = 91.21 °, γ = 119.82 °
Sr ×2 at 0.5056 0.0152 0.7359; neighbours 10 O at 2.39–3.30 Å
Sr ×2 at 0.1587 0.3423 0.8345; neighbours 6 O at 2.32–2.55 Å
Sr ×2 at 0.1663 0.3183 0.0719; neighbours 9 O at 2.44–3.29 Å
Sr ×2 at 0.8163 0.6587 0.4223; neighbours 12 O at 2.48–3.34 Å
Nb ×2 at 0.8521 0.6786 0.6647; neighbours 6 O at 1.86–2.24 Å
Nb ×1 at 0.5000 0.0000 0.0000; neighbours 6 O at 1.96–2.05 Å
Nb ×1 at 0.5000 0.0000 0.5000; neighbours 6 O at 1.97–2.02 Å
O ×2 at 0.0859 0.5625 0.7055; neighbours 1 Nb at 1.87 Å, 4 Sr at 2.44–3.30 Å
O ×2 at 0.0577 0.0261 0.7092; neighbours 1 Nb at 1.86 Å, 4 Sr at 2.45–3.18 Å
O ×2 at 0.7060 0.0700 0.8830; neighbours 1 Nb at 2.05 Å, 4 Sr at 2.39–3.29 Å
O ×2 at 0.7325 0.8791 0.0570; neighbours 1 Nb at 1.97 Å, 4 Sr at 2.32–3.27 Å
O ×2 at 0.6053 0.5298 0.7557; neighbours 1 Nb at 1.86 Å, 5 Sr at 2.55–3.34 Å
O ×2 at 0.7495 0.3585 0.0468; neighbours 1 Nb at 1.96 Å, 4 Sr at 2.33–3.28 Å
O ×2 at 0.3825 0.1914 0.4123; neighbours 2 Nb at 2.02–2.15 Å, 4 Sr at 2.61–3.19 Å
O ×2 at 0.3665 0.6819 0.4158; neighbours 2 Nb at 2.02–2.16 Å, 4 Sr at 2.66–3.11 Å
O ×2 at 0.8584 0.1652 0.4484; neighbours 2 Nb at 1.97–2.24 Å, 4 Sr at 2.48–3.24 Å
Volume 213.6 Å³ per formula unit, formation energy -3.183 eV/atom

LiZnGa2
Space group C2 (No. 5), 8 atoms in the conventional cell
Cell: a = 9.134 Å, b = 5.100 Å, c = 2.864 Å, β = 106.88 °
Li ×2 at 0.0000 0.9167 0.5000; neighbours 6 Ga at 2.75–2.78 Å, 2 Li at 2.86 Å, 4 Zn at 2.89–2.96 Å
Zn ×2 at 0.0000 0.4078 0.0000; neighbours 6 Ga at 2.72–2.80 Å, 2 Zn at 2.86 Å, 4 Li at 2.89–2.96 Å
Ga ×4 at 0.2512 0.0877 0.2416; neighbours 3 Zn at 2.72–2.80 Å, 3 Li at 2.75–2.78 Å, 6 Ga at 2.86–2.95 Å
Volume 63.8 Å³ per formula unit, formation energy -0.119 eV/atom

CeNCl4O4
Space group P2_12_12 (No. 18), 20 atoms in the conventional cell
Cell: a = 9.003 Å, b = 12.145 Å, c = 3.858 Å
Ce ×2 at 0.5000 0.0000 0.4710; neighbours 4 O at 2.29 Å, 4 Cl at 2.55–2.91 Å
N ×2 at 0.5000 0.5000 0.0560; neighbours 2 O at 1.20 Å
Cl ×4 at 0.7665 0.6184 0.5591; neighbours 1 Ce at 2.55 Å
Cl ×4 at 0.6509 0.8084 0.1854; neighbours 1 O at 1.67 Å, 1 Ce at 2.91 Å
O ×4 at 0.0796 0.5840 0.0284; neighbours 1 Cl at 1.67 Å, 2 Ce at 2.29 Å
O ×4 at 0.9360 0.9229 0.8219; neighbours 1 N at 1.20 Å
Volume 210.9 Å³ per formula unit, formation energy -1.008 eV/atom

GaC3
Space group P1 (No. 1), 4 atoms in the conventional cell
Cell: a = 3.473 Å, b = 3.543 Å, c = 3.714 Å, α = 87.91 °, β = 87.83 °, γ = 79.19 °
Ga ×1 at 0.1971 0.0922 0.9990; neighbours 3 C at 1.98–2.01 Å
C ×1 at 0.7240 0.5022 0.0007; neighbours 2 C at 1.45 Å, 1 Ga at 1.98 Å
C ×1 at 0.5397 0.7028 0.3139; neighbours 2 C at 1.38–1.45 Å, 1 Ga at 2.01 Å
C ×1 at 0.5392 0.7028 0.6864; neighbours 2 C at 1.38–1.45 Å, 1 Ga at 2.01 Å
Volume 44.8 Å³ per formula unit, formation energy 0.865 eV/atom